Relaxed crystal structure (calculated, machine-learned potential, ±0.05 eV/atom)

### Pd5Ge
Space group C2/m (No. 12), 24 atoms in the conventional cell
Cell: a = 5.484 Å, b = 7.666 Å, c = 8.338 Å, β = 97.91 °
Ge ×4 at 0.2300 0.0000 0.2039; neighbours 10 Pd at 2.46–3.09 Å
Pd ×4 at 0.5000 0.6910 0.0000; neighbours 2 Ge at 2.46 Å, 9 Pd at 2.76–2.93 Å
Pd ×8 at 0.4672 0.2582 0.3268; neighbours 2 Ge at 2.51–2.64 Å, 10 Pd at 2.71–2.86 Å
Pd ×4 at 0.6613 0.0000 0.1470; neighbours 3 Ge at 2.48–3.09 Å, 10 Pd at 2.76–2.87 Å
Pd ×4 at 0.7444 0.0000 0.4940; neighbours 1 Ge at 2.50 Å, 11 Pd at 2.70–2.87 Å
Volume 86.8 Å³ per formula unit, formation energy -0.353 eV/atom